Relaxed crystal structure (computed, from a machine-learned potential, ±0.03 eV per atom)

### Rb2FeO4
Space group Pnma (No. 62), 28 atoms in the conventional cell
Cell: a = 7.966 Å, b = 5.951 Å, c = 10.541 Å
Rb ×4 at 0.5182 0.7500 0.1930
Rb ×4 at 0.6634 0.2500 0.4077
Fe ×4 at 0.7358 0.2500 0.0792
O ×4 at 0.5294 0.2500 0.0901
O ×8 at 0.6872 0.5233 0.6487
O ×4 at 0.7027 0.7500 0.4291
Volume 124.9 Å³ per formula unit, formation energy -10.34 eV per formula unit